# Average Li voltages between lowest structures, 0 K (calculated)

composition without Li,step,Li per unit of it,voltage against Li metal (V),± (V)
MnSiO4,LiMnSiO4 to Li2MnSiO4,1 to 2,3.15,0.13
MnSi2O6,LiMnSi2O6 to Li2MnSi2O6,1 to 2,2.96,0.14
MnSnO4,LiMnSnO4 to Li2MnSnO4,1 to 2,2.38,0.13
MnTi4P6O24,MnTi4P6O24 to LiMnTi4P6O24,0 to 1,2.85,0.3